# Relaxed crystal structures (computed, ±1.2 kcal/mol per atom)

Ca11AlSb9
Space group Iba2 (No. 45), 84 atoms in the conventional cell
Cell: a = 11.759 Å, b = 12.434 Å, c = 16.665 Å
Ca ×8 at 0.8386 0.8250 0.6735; neighbours 7 Sb at 3.04–3.66 Å, 1 Al at 3.36 Å, 9 Ca at 3.96–4.18 Å
Ca ×8 at 0.5719 0.7767 0.5138; neighbours 6 Sb at 3.03–3.39 Å, 8 Ca at 3.55–4.28 Å
Ca ×8 at 0.3158 0.0588 0.3024; neighbours 6 Sb at 3.04–3.84 Å, 8 Ca at 3.73–4.29 Å
Ca ×4 at 0.0000 0.0000 0.9966; neighbours 6 Sb at 3.03–3.58 Å, 6 Ca at 3.55–4.13 Å, 1 Al at 3.66 Å
Ca ×8 at 0.8157 0.5527 0.5450; neighbours 7 Sb at 3.05–3.83 Å, 9 Ca at 3.71–4.29 Å
Ca ×8 at 0.0920 0.2750 0.3329; neighbours 6 Sb at 3.06–3.39 Å, 7 Ca at 3.58–4.27 Å, 1 Al at 3.71 Å
Al ×4 at 0.0000 0.0000 0.2770; neighbours 4 Sb at 2.73–2.74 Å, 5 Ca at 3.36–3.71 Å
Sb ×8 at 0.8580 0.8649 0.8602; neighbours 1 Al at 2.74 Å, 7 Ca at 3.16–3.83 Å
Sb ×8 at 0.5350 0.8908 0.6758; neighbours 1 Sb at 2.84 Å, 8 Ca at 3.06–3.66 Å
Sb ×8 at 0.1304 0.1135 0.1715; neighbours 1 Al at 2.73 Å, 8 Ca at 3.13–3.61 Å
Sb ×8 at 0.1771 0.1772 0.4912; neighbours 8 Ca at 3.03–3.84 Å
Sb ×4 at 0.5000 0.0000 0.9223; neighbours 8 Ca at 3.04–3.35 Å
Volume 609.1 Å³ per formula unit, formation energy −535 kcal/mol

NdCuGa3
Space group I-4m2 (No. 119), 10 atoms in the conventional cell
Cell: a = 4.131 Å, c = 10.559 Å
Nd ×2 at 0.0000 0.0000 0.5000; neighbours 12 Ga at 3.17–3.35 Å, 4 Cu at 3.35 Å, 4 Nd at 4.13 Å
Ga ×4 at 0.0000 0.0000 0.1158; neighbours 3 Ga at 2.45–2.50 Å, 2 Cu at 2.50 Å, 4 Nd at 3.17 Å
Ga ×2 at 0.5000 0.0000 0.2500; neighbours 4 Ga at 2.50 Å, 4 Cu at 2.92 Å, 4 Nd at 3.35 Å
Cu ×2 at 0.0000 0.5000 0.2500; neighbours 8 Ga at 2.50–2.92 Å, 4 Nd at 3.35 Å
Volume 90.1 Å³ per formula unit, formation energy −70 kcal/mol
Same arrangement of atoms: MgEuGa3, CePtAl3, SmNiGa3, UNiGa3

K2PbGe2S6
Space group C2/c (No. 15), 44 atoms in the conventional cell
Cell: a = 9.175 Å, b = 14.249 Å, c = 8.880 Å, β = 90.54 °
K ×8 at 0.9018 0.3621 0.9842; neighbours 8 S at 3.22–4.02 Å
Ge ×8 at 0.3162 0.6595 0.4385; neighbours 4 S at 2.16–2.27 Å
Pb ×4 at 0.0000 0.9851 0.2500; neighbours 6 S at 2.84–3.13 Å
S ×8 at 0.1982 0.4542 0.8328; neighbours 1 Ge at 2.16 Å, 1 Pb at 3.00 Å, 3 K at 3.22–3.32 Å
S ×8 at 0.2215 0.6979 0.6657; neighbours 2 Ge at 2.26 Å, 3 K at 3.43–4.02 Å
S ×8 at 0.0491 0.8668 0.9582; neighbours 1 Ge at 2.18 Å, 2 Pb at 2.84–3.13 Å, 2 K at 3.24–3.33 Å
Volume 290.2 Å³ per formula unit, formation energy −216 kcal/mol


# Relaxed crystal structure (±5 kJ/mol per atom)

Lu2ZnAl
Space group Fm-3m (No. 225), 16 atoms in the conventional cell
Cell: a = 6.976 Å
Lu ×8; neighbours 4 Zn at 3.02 Å, 4 Al at 3.02 Å, 6 Lu at 3.49 Å
Al ×4; neighbours 8 Lu at 3.02 Å
Zn ×4; neighbours 8 Lu at 3.02 Å
Volume 84.9 Å³ per formula unit, formation energy -154 kJ/mol